Crystal structures (calculated, machine-learned potential, ±0.05 eV per atom)

K2AsTe2
Space group Pnma (No. 62), 40 atoms in the conventional cell
Cell: a = 19.721 Å, b = 8.213 Å, c = 8.987 Å
K ×4 at 0.0436 0.2500 0.4185; neighbours 2 As at 3.37–3.97 Å, 6 Te at 3.55–3.75 Å, 6 K at 3.76–4.98 Å
K ×4 at 0.6877 0.2500 0.4998; neighbours 6 Te at 3.55–3.67 Å, 2 As at 3.57–4.01 Å, 7 K at 3.61–4.90 Å
K ×4 at 0.2149 0.2500 0.6030; neighbours 6 Te at 3.41–3.62 Å, 5 K at 3.61–4.63 Å
K ×4 at 0.9418 0.2500 0.9253; neighbours 2 As at 3.33–3.96 Å, 6 Te at 3.54–3.80 Å, 8 K at 4.48–4.98 Å
Te ×8 at 0.9194 0.9964 0.2399; neighbours 1 As at 2.60 Å, 6 K at 3.54–3.75 Å
Te ×8 at 0.6800 0.9919 0.1837; neighbours 1 As at 2.59 Å, 6 K at 3.41–3.80 Å
As ×4 at 0.8479 0.2500 0.3144; neighbours 1 As at 2.47 Å, 2 Te at 2.60 Å, 3 K at 3.57–3.97 Å
As ×4 at 0.8881 0.2500 0.5743; neighbours 1 As at 2.47 Å, 2 Te at 2.59 Å, 3 K at 3.33–4.01 Å
Volume 181.9 Å³ per formula unit, formation energy -3.97 eV per formula unit

K4ZnAs2
Space group R-3m (No. 166), 21 atoms in the conventional cell
Cell: a = 5.689 Å, c = 26.765 Å
K ×6 at 0.6667 0.3333 0.7188; neighbours 3 As at 3.41 Å, 3 Zn at 3.57 Å, 7 K at 3.82–4.73 Å
K ×6 at 0.3333 0.6667 0.8753; neighbours 4 As at 3.28–3.45 Å, 7 K at 3.82–4.73 Å
Zn ×3 at 0.3333 0.6667 0.6667; neighbours 2 As at 2.30 Å, 6 K at 3.57 Å
As ×6 at 0.3333 0.6667 0.7526; neighbours 1 Zn at 2.30 Å, 7 K at 3.28–3.45 Å
Volume 250.1 Å³ per formula unit, formation energy -3.70 eV per formula unit
Same arrangement of atoms: K4HgP2, K4HgAs2, K4BeAs2, K4ZnP2

KZnAs
Space group P6_3/mmc (No. 194), 6 atoms in the conventional cell
Cell: a = 4.218 Å, c = 10.098 Å
K ×2 at 0.0000 0.0000 0.0000; neighbours 6 Zn at 3.51 Å, 6 As at 3.51 Å, 8 K at 4.22–5.05 Å
Zn ×2 at 0.3333 0.6667 0.7500; neighbours 3 As at 2.43 Å, 6 K at 3.51 Å
As ×2 at 0.3333 0.6667 0.2500; neighbours 3 Zn at 2.43 Å, 6 K at 3.51 Å
Volume 77.8 Å³ per formula unit, formation energy -1.69 eV per formula unit
Same arrangement of atoms: SrCuSi, ScBC

K2Zn5As4
Space group Cmcm (No. 63), 44 atoms in the conventional cell
Cell: a = 11.539 Å, b = 7.028 Å, c = 11.596 Å
K ×8 at 0.2145 0.5000 0.0000; neighbours 8 As at 3.34–3.83 Å, 8 Zn at 3.42–3.81 Å, 3 K at 3.61–4.95 Å
Zn ×8 at 0.6431 0.3876 0.7500; neighbours 4 As at 2.46–2.61 Å, 2 Zn at 2.98 Å, 2 K at 3.42 Å
Zn ×8 at 0.5000 0.6529 0.8916; neighbours 4 As at 2.45–2.66 Å, 3 Zn at 2.98 Å, 4 K at 3.69 Å
Zn ×4 at 0.5000 0.0075 0.7500; neighbours 4 As at 2.54–2.57 Å, 2 Zn at 2.98 Å, 4 K at 3.81 Å
As ×8 at 0.3414 0.7576 0.7500; neighbours 5 Zn at 2.46–2.61 Å, 4 K at 3.42–3.72 Å
As ×8 at 0.5000 0.2747 0.9019; neighbours 5 Zn at 2.45–2.66 Å, 4 K at 3.34–3.83 Å
Volume 235.1 Å³ per formula unit, formation energy -4.90 eV per formula unit

LaAs
Space group Fm-3m (No. 225), 8 atoms in the conventional cell
Cell: a = 6.144 Å
La ×4 at 0.0000 0.5000 0.5000; neighbours 6 As at 3.07 Å, 12 La at 4.34 Å
As ×4 at 0.5000 0.0000 0.0000; neighbours 6 La at 3.07 Å
Volume 58.0 Å³ per formula unit, formation energy -3.49 eV per formula unit
Same arrangement of atoms: YSb, RhC, TcB, ErP

La4As3
Space group I-43d (No. 220), 28 atoms in the conventional cell
Cell: a = 9.146 Å
La ×16 at 0.5674 0.4326 0.9326; neighbours 6 As at 3.01–3.33 Å, 11 La at 3.56–4.33 Å
As ×12 at 0.5000 0.2500 0.6250; neighbours 8 La at 3.01–3.33 Å
Volume 191.3 Å³ per formula unit, formation energy -10.40 eV per formula unit
Same arrangement of atoms: Ce4As3, Tb4Bi3, Eu4Bi3, Ce4Sb3

---

Crystal structures (±0.05 eV/atom)

### Na2VBAsO7
Space group P2_1/m (No. 11), 24 atoms in the conventional cell
Cell: a = 5.460 Å, b = 6.450 Å, c = 9.149 Å, β = 93.27 °
Na ×4 at 0.2361 0.9965 0.7882; neighbours 5 O at 2.17–2.56 Å
V ×2 at 0.7846 0.7500 0.6719; neighbours 6 O at 1.84–2.06 Å
B ×2 at 0.7192 0.7500 0.9237; neighbours 3 O at 1.29–1.44 Å
As ×2 at 0.7192 0.2500 0.5592; neighbours 4 O at 1.66–1.69 Å
O ×2 at 0.3187 0.2500 0.9383; neighbours 1 B at 1.29 Å, 2 Na at 2.17 Å
O ×2 at 0.9471 0.7500 0.8544; neighbours 1 B at 1.43 Å, 1 V at 1.85 Å, 2 Na at 2.34 Å
O ×2 at 0.5397 0.7500 0.8027; neighbours 1 B at 1.44 Å, 1 V at 1.84 Å, 2 Na at 2.30 Å
O ×2 at 0.1324 0.7500 0.5945; neighbours 1 As at 1.66 Å, 1 V at 2.06 Å, 2 Na at 2.42 Å
O ×2 at 0.4130 0.2500 0.5265; neighbours 1 As at 1.68 Å, 1 V at 2.06 Å
O ×4 at 0.8073 0.0446 0.6631; neighbours 1 As at 1.69 Å, 1 V at 1.91 Å, 1 Na at 2.56 Å
Volume 160.8 Å³ per formula unit, formation energy -2.129 eV/atom

### B2AsP
Space group P-4m2 (No. 115), 4 atoms in the conventional cell
Cell: a = 3.283 Å, c = 4.649 Å
B ×2 at 0.5000 0.0000 0.7621; neighbours 2 P at 1.98 Å, 2 As at 2.04 Å
As ×1 at 0.5000 0.5000 0.5000; neighbours 4 B at 2.04 Å
P ×1 at 0.0000 0.0000 0.0000; neighbours 4 B at 1.98 Å
Volume 50.1 Å³ per formula unit, formation energy -0.314 eV/atom

### Sc8Rh20B8As3
Space group P2/m (No. 10), 39 atoms in the conventional cell
Cell: a = 9.075 Å, b = 3.118 Å, c = 18.119 Å, β = 90.03 °
Sc ×2 at 0.6718 0.0000 0.3411; neighbours 3 B at 2.52–2.77 Å, 10 Rh at 2.73–2.96 Å, 2 Sc at 3.12 Å, 1 As at 3.39 Å
Sc ×2 at 0.6741 0.0000 0.8337; neighbours 3 B at 2.62–2.88 Å, 10 Rh at 2.72–2.92 Å, 2 Sc at 3.12 Å, 2 As at 3.34–3.40 Å
Sc ×2 at 0.8268 0.0000 0.5861; neighbours 3 B at 2.54–2.88 Å, 10 Rh at 2.71–2.91 Å, 2 Sc at 3.12 Å, 1 As at 3.30 Å
Sc ×2 at 0.8250 0.0000 0.0876; neighbours 3 B at 2.61–2.76 Å, 10 Rh at 2.73–2.92 Å, 2 Sc at 3.12 Å, 2 As at 3.35–3.40 Å
B ×2 at 0.8611 0.0000 0.4430; neighbours 6 Rh at 2.14–2.27 Å, 3 Sc at 2.52–2.88 Å
B ×2 at 0.8762 0.0000 0.9372; neighbours 6 Rh at 2.19–2.23 Å, 3 Sc at 2.62–2.76 Å
B ×2 at 0.6157 0.0000 0.6777; neighbours 6 Rh at 2.12–2.28 Å, 3 Sc at 2.54–2.88 Å
B ×2 at 0.6231 0.0000 0.1904; neighbours 6 Rh at 2.19–2.21 Å, 3 Sc at 2.61–2.77 Å
As ×1 at 0.5000 0.0000 0.0000; neighbours 8 Rh at 2.58 Å, 4 Sc at 3.35–3.40 Å
As ×2 at 0.9982 0.0000 0.7467; neighbours 8 Rh at 2.54–2.60 Å, 4 Sc at 3.30–3.40 Å
Rh ×1 at 0.0000 0.5000 0.5000; neighbours 4 B at 2.26 Å, 6 Rh at 2.67–3.12 Å, 4 Sc at 2.71 Å
Rh ×1 at 0.0000 0.5000 0.0000; neighbours 4 B at 2.23 Å, 6 Rh at 2.68–3.12 Å, 4 Sc at 2.73 Å
Rh ×2 at 0.4986 0.5000 0.7480; neighbours 4 B at 2.21–2.28 Å, 6 Rh at 2.67–3.12 Å, 4 Sc at 2.72 Å
Rh ×2 at 0.4313 0.5000 0.3984; neighbours 2 B at 2.12 Å, 6 Rh at 2.73–3.12 Å, 4 Sc at 2.83–2.88 Å
Rh ×2 at 0.4289 0.5000 0.8922; neighbours 2 B at 2.21 Å, 2 As at 2.58 Å, 6 Rh at 2.69–3.12 Å, 4 Sc at 2.81–2.92 Å
Rh ×2 at 0.0737 0.5000 0.6424; neighbours 2 B at 2.27 Å, 2 As at 2.54 Å, 6 Rh at 2.67–3.12 Å, 4 Sc at 2.80–2.91 Å
Rh ×2 at 0.0712 0.5000 0.1436; neighbours 2 B at 2.19 Å, 2 As at 2.60 Å, 6 Rh at 2.68–3.12 Å, 4 Sc at 2.82–2.91 Å
Rh ×2 at 0.2932 0.5000 0.5329; neighbours 2 B at 2.14 Å, 6 Rh at 2.73–3.12 Å, 4 Sc at 2.78–2.88 Å
Rh ×2 at 0.2856 0.5000 0.0367; neighbours 2 B at 2.19 Å, 2 As at 2.58 Å, 6 Rh at 2.68–3.12 Å, 4 Sc at 2.84–2.92 Å
Rh ×2 at 0.7846 0.5000 0.7128; neighbours 2 B at 2.28 Å, 2 As at 2.56 Å, 6 Rh at 2.67–3.12 Å, 4 Sc at 2.80–2.87 Å
Rh ×2 at 0.7864 0.5000 0.2144; neighbours 2 B at 2.19 Å, 2 As at 2.60 Å, 6 Rh at 2.67–3.12 Å, 4 Sc at 2.80–2.96 Å
Volume 512.8 Å³ per formula unit, formation energy -0.815 eV/atom

### Ba20As13
Space group Fdd2 (No. 43), 264 atoms in the conventional cell
Cell: a = 14.032 Å, b = 70.342 Å, c = 9.910 Å
Ba ×16 at 0.9383 0.6247 0.3575; neighbours 6 As at 3.25–3.85 Å, 11 Ba at 3.71–4.80 Å
Ba ×16 at 0.1130 0.6596 0.2267; neighbours 5 As at 3.28–3.58 Å, 11 Ba at 3.71–5.04 Å
Ba ×16 at 0.9384 0.5234 0.8668; neighbours 5 As at 3.18–3.56 Å, 11 Ba at 3.72–4.95 Å
Ba ×16 at 0.7053 0.5223 0.6281; neighbours 5 As at 3.27–3.55 Å, 11 Ba at 3.74–5.01 Å
Ba ×16 at 0.8154 0.5749 0.6230; neighbours 5 As at 3.19–3.59 Å, 11 Ba at 3.73–4.90 Å
Ba ×16 at 0.9495 0.4245 0.3834; neighbours 5 As at 3.26–3.56 Å, 11 Ba at 3.66–5.01 Å
Ba ×16 at 0.8797 0.6364 0.7214; neighbours 5 As at 3.22–3.63 Å, 11 Ba at 3.79–5.01 Å
Ba ×16 at 0.8805 0.4879 0.4812; neighbours 6 As at 3.20–3.74 Å, 11 Ba at 3.74–4.71 Å
Ba ×16 at 0.1314 0.5598 0.7168; neighbours 5 As at 3.26–3.56 Å, 11 Ba at 3.66–5.04 Å
Ba ×16 at 0.8695 0.5374 0.2426; neighbours 5 As at 3.15–3.73 Å, 11 Ba at 3.70–4.96 Å
As ×16 at 0.5637 0.6634 0.0502; neighbours 8 Ba at 3.25–3.77 Å
As ×16 at 0.6822 0.6115 0.7914; neighbours 8 Ba at 3.26–3.61 Å
As ×16 at 0.1837 0.5137 0.8050; neighbours 8 Ba at 3.15–3.74 Å
As ×16 at 0.0635 0.4628 0.5530; neighbours 8 Ba at 3.20–3.62 Å
As ×16 at 0.0047 0.5984 0.6854; neighbours 8 Ba at 3.19–3.85 Å
As ×8 at 0.0000 0.5000 0.1718; neighbours 8 Ba at 3.28–3.60 Å
As ×16 at 0.7497 0.5504 0.9195; neighbours 8 Ba at 3.28–3.73 Å
Volume 1222.6 Å³ per formula unit, formation energy -1.277 eV/atom

### Ba2As
Space group I4/mmm (No. 139), 12 atoms in the conventional cell
Cell: a = 4.973 Å, c = 17.850 Å
Ba ×4 at 0.5000 0.5000 0.8165; neighbours 5 As at 3.29–3.63 Å, 12 Ba at 4.11–4.97 Å
Ba ×4 at 0.5000 0.0000 0.0000; neighbours 4 As at 3.43 Å, 12 Ba at 3.52–4.97 Å
As ×4 at 0.5000 0.5000 0.6324; neighbours 9 Ba at 3.29–3.63 Å
Volume 110.4 Å³ per formula unit, formation energy -1.009 eV/atom

### BaAs2
Space group Pc (No. 7), 18 atoms in the conventional cell
Cell: a = 6.549 Å, b = 12.492 Å, c = 8.029 Å, β = 127.70 °
Ba ×2 at 0.1716 0.7752 0.8181; neighbours 9 As at 3.26–3.69 Å, 7 Ba at 4.08–4.67 Å
Ba ×2 at 0.4509 0.9191 0.4522; neighbours 11 As at 3.24–3.97 Å, 7 Ba at 4.08–5.20 Å
Ba ×2 at 0.8928 0.5766 0.2548; neighbours 11 As at 3.32–3.97 Å, 6 Ba at 4.45–5.20 Å
As ×2 at 0.3208 0.5795 0.1558; neighbours 2 As at 2.43–2.46 Å, 4 Ba at 3.32–3.35 Å
As ×2 at 0.4693 0.3922 0.2179; neighbours 2 As at 2.46–2.48 Å, 4 Ba at 3.28–3.48 Å
As ×2 at 0.6143 0.6569 0.5054; neighbours 2 As at 2.43–2.48 Å, 5 Ba at 3.26–3.97 Å
As ×2 at 0.0015 0.0109 0.9869; neighbours 2 As at 2.42 Å, 6 Ba at 3.24–3.72 Å
As ×2 at 0.7864 0.1545 0.4573; neighbours 2 As at 2.43–2.54 Å, 6 Ba at 3.35–3.93 Å
As ×2 at 0.7462 0.1579 0.7520; neighbours 2 As at 2.42–2.54 Å, 6 Ba at 3.31–3.97 Å
Volume 86.6 Å³ per formula unit, formation energy -0.942 eV/atom

---

Crystal structures (±6 kJ/mol per atom)

### U2AsS
Space group R-3m (No. 166), 12 atoms in the conventional cell
Cell: a = 4.012 Å, c = 19.420 Å
U ×6 at 0.0000 0.0000 0.2458
As ×3 at 0.6667 0.3333 0.3333
S ×3 at 0.3333 0.6667 0.1667
Volume 90.2 Å³ per formula unit, formation energy -569 kJ/mol

### YAsS
Space group P2_1/m (No. 11), 6 atoms in the conventional cell
Cell: a = 3.825 Å, b = 3.790 Å, c = 8.404 Å, β = 90.80 °
Y ×2 at 0.2602 0.2500 0.2091
As ×2 at 0.7828 0.2500 0.4972
S ×2 at 0.2451 0.2500 0.8735
Volume 60.9 Å³ per formula unit, formation energy -532 kJ/mol

### YAsS
Space group Pnma (No. 62), 12 atoms in the conventional cell
Cell: a = 16.807 Å, b = 3.790 Å, c = 3.824 Å
Y ×4 at 0.6454 0.2500 0.2686
As ×4 at 0.9986 0.7500 0.2827
S ×4 at 0.8132 0.2500 0.2663
Volume 60.9 Å³ per formula unit, formation energy -532 kJ/mol

### SbAs
Space group R3m (No. 160), 6 atoms in the conventional cell
Cell: a = 4.024 Å, c = 10.847 Å
Sb ×3 at 0.6667 0.3333 0.1019
As ×3 at 0.0000 0.0000 0.2315
Volume 50.7 Å³ per formula unit, formation energy -2 kJ/mol

### Th3Sb2As2
Space group I2_13 (No. 199), 28 atoms in the conventional cell
Cell: a = 9.078 Å
Th ×12 at 0.1387 0.5000 0.2500
Sb ×8 at 0.6649 0.3351 0.8351
As ×8 at 0.9243 0.9243 0.9243
Volume 187.0 Å³ per formula unit, formation energy -874 kJ/mol

### USbAs
Space group P4/nmm (No. 129), 6 atoms in the conventional cell, origin choice 2
Cell: a = 4.110 Å, c = 8.409 Å
U ×2 at 0.7500 0.7500 0.6987
Sb ×2 at 0.2500 0.7500 0.0000
As ×2 at 0.7500 0.7500 0.3579
Volume 71.0 Å³ per formula unit, formation energy -236 kJ/mol

### Zr5Sb3As
Space group P6_3/mcm (No. 193), 18 atoms in the conventional cell
Cell: a = 8.540 Å, c = 5.916 Å
Zr ×4 at 0.6667 0.3333 0.0000
Zr ×6 at 0.7367 0.7367 0.7500
Sb ×6 at 0.3947 0.3947 0.7500
As ×2 at 0.0000 0.0000 0.0000
Volume 186.8 Å³ per formula unit, formation energy -869 kJ/mol

### Sc3As2
Space group P4/m (No. 83), 20 atoms in the conventional cell
Cell: a = 10.279 Å, c = 3.831 Å
Sc ×4 at 0.1376 0.8094 0.5000
Sc ×4 at 0.3951 0.7191 0.0000
Sc ×2 at 0.0000 0.5000 0.5000
Sc ×1 at 0.5000 0.5000 0.5000
Sc ×1 at 0.0000 0.0000 0.0000
As ×4 at 0.2533 0.5819 0.5000
As ×4 at 0.2776 0.9542 0.0000
Volume 101.2 Å³ per formula unit, formation energy -603 kJ/mol